Crystal structures (calculated, ±0.05 eV per atom)

BeP2N4
Space group R-3 (No. 148), 126 atoms in the conventional cell
Cell: a = 12.660 Å, c = 8.325 Å
Be ×18 at 0.3517 0.4733 0.9166; neighbours 4 N at 1.72–1.75 Å
P ×18 at 0.1390 0.4537 0.0839; neighbours 4 N at 1.63 Å
P ×18 at 0.8040 0.7904 0.0828; neighbours 4 N at 1.62–1.64 Å
N ×18 at 0.2097 0.4623 0.9152; neighbours 2 P at 1.64 Å, 1 Be at 1.73 Å
N ×18 at 0.9991 0.6624 0.2493; neighbours 2 P at 1.63 Å, 1 Be at 1.72 Å
N ×18 at 0.0897 0.8780 0.0748; neighbours 2 P at 1.62 Å, 1 Be at 1.72 Å
N ×18 at 0.4280 0.5486 0.0919; neighbours 2 P at 1.63 Å, 1 Be at 1.75 Å
Volume 64.2 Å³ per formula unit, formation energy −5.61 eV per formula unit
Same arrangement of atoms: Li2WO4, Li2MoO4, Zn2GeO4

SrLu2S4
Space group Pnma (No. 62), 28 atoms in the conventional cell
Cell: a = 11.830 Å, b = 3.893 Å, c = 14.047 Å
Sr ×4 at 0.7595 0.2500 0.8361; neighbours 8 S at 3.04–3.24 Å
Lu ×4 at 0.4366 0.2500 0.8897; neighbours 6 S at 2.64–2.70 Å
Lu ×4 at 0.4178 0.2500 0.4006; neighbours 6 S at 2.63–2.70 Å
S ×4 at 0.2054 0.2500 0.3308; neighbours 3 Lu at 2.70 Å, 2 Sr at 3.08 Å
S ×4 at 0.1274 0.2500 0.0279; neighbours 3 Lu at 2.68–2.70 Å, 2 Sr at 3.04 Å
S ×4 at 0.0259 0.2500 0.7840; neighbours 3 Lu at 2.63–2.66 Å, 2 Sr at 3.23 Å
S ×4 at 0.4118 0.2500 0.0768; neighbours 3 Lu at 2.64–2.69 Å, 2 Sr at 3.07 Å
Volume 161.7 Å³ per formula unit, formation energy −17.13 eV per formula unit

BaCaIn2
Space group Fm-3m (No. 225), 16 atoms in the conventional cell
Cell: a = 8.056 Å
Ba ×4 at 0.5000 0.5000 0.5000; neighbours 8 In at 3.49 Å, 6 Ca at 4.03 Å
Ca ×4 at 0.5000 0.0000 0.5000; neighbours 8 In at 3.49 Å, 6 Ba at 4.03 Å
In ×8 at 0.2500 0.7500 0.7500; neighbours 4 Ca at 3.49 Å, 4 Ba at 3.49 Å
Volume 130.7 Å³ per formula unit, formation energy −1.87 eV per formula unit
Same arrangement of atoms: GdErIn2, LaPrTl2, NaPmAu2, MgTbTl2

ThPSe
Space group P4/nmm (No. 129), 6 atoms in the conventional cell, origin choice 2
Cell: a = 4.035 Å, c = 8.351 Å
Th ×2 at 0.2500 0.2500 0.7462; neighbours 4 P at 2.93 Å, 5 Se at 3.02–3.14 Å
P ×2 at 0.2500 0.7500 0.0000; neighbours 4 Th at 2.93 Å
Se ×2 at 0.2500 0.2500 0.3707; neighbours 5 Th at 3.02–3.14 Å
Volume 68.0 Å³ per formula unit, formation energy −4.92 eV per formula unit
Same arrangement of atoms: ThAsSe, UPSe

---

Crystal structures (±1.5 kcal/mol per atom)

Na3MnO4
Space group Pnma (No. 62), 32 atoms in the conventional cell
Cell: a = 12.184 Å, b = 7.045 Å, c = 5.495 Å
Na ×8 at 0.8369 0.9954 0.7825; neighbours 4 O at 2.21–2.32 Å
Na ×4 at 0.9275 0.7500 0.2235; neighbours 4 O at 2.23–2.38 Å
Mn ×4 at 0.5901 0.7500 0.7958; neighbours 4 O at 1.70 Å
O ×4 at 0.5935 0.7500 0.1044; neighbours 1 Mn at 1.70 Å, 3 Na at 2.21–2.23 Å
O ×8 at 0.6558 0.5504 0.6984; neighbours 1 Mn at 1.70 Å, 3 Na at 2.28–2.35 Å
O ×4 at 0.9570 0.7500 0.7961; neighbours 1 Mn at 1.70 Å, 3 Na at 2.27–2.38 Å
Volume 117.9 Å³ per formula unit, formation energy -332 kcal/mol

---

Tb2Ni3Si5
Space group Ibam (No. 72), 40 atoms in the conventional cell
Cell: a = 9.575 Å, b = 11.091 Å, c = 5.614 Å
Tb ×8 at 0.7358 0.6309 0.0000; neighbours 10 Si at 2.85–3.11 Å, 7 Ni at 2.98–3.34 Å, 4 Tb at 3.86–4.04 Å
Si ×4 at 0.0000 0.0000 0.7500; neighbours 4 Ni at 2.31 Å, 4 Tb at 3.03 Å
Si ×8 at 0.0000 0.7330 0.7500; neighbours 3 Ni at 2.30–2.58 Å, 2 Si at 2.46 Å, 4 Tb at 3.06–3.11 Å
Si ×8 at 0.1524 0.3929 0.5000; neighbours 3 Ni at 2.27–2.35 Å, 2 Si at 2.46 Å, 4 Tb at 2.85–3.02 Å
Ni ×8 at 0.1125 0.8654 0.5000; neighbours 5 Si at 2.27–2.31 Å, 5 Tb at 2.98–3.34 Å
Ni ×4 at 0.0000 0.5000 0.7500; neighbours 6 Si at 2.35–2.58 Å, 2 Ni at 2.81 Å, 4 Tb at 3.24 Å
Volume 149.0 Å³ per formula unit, formation energy -183 kcal/mol

---

MnPt
Space group R-3m (No. 166), 6 atoms in the conventional cell
Cell: a = 2.833 Å, c = 12.811 Å
Mn ×3 at 0.3333 0.6667 0.6667; neighbours 6 Pt at 2.69 Å, 6 Mn at 2.83 Å
Pt ×3 at 0.6667 0.3333 0.8333; neighbours 6 Mn at 2.69 Å, 6 Pt at 2.83 Å
Volume 29.7 Å³ per formula unit, formation energy -17 kcal/mol

---

SrCa7Mn5Ti3O23
Space group P1 (No. 1), 39 atoms in the conventional cell
Cell: a = 7.533 Å, b = 7.583 Å, c = 7.608 Å, α = 90.08 °, β = 90.35 °, γ = 90.15 °
Sr ×1 at 0.7507 0.7315 0.2401; neighbours 11 O at 2.45–3.18 Å
Ca ×1 at 0.7408 0.7130 0.7378; neighbours 9 O at 2.43–2.88 Å
Ca ×1 at 0.7170 0.2616 0.2441; neighbours 10 O at 2.26–3.14 Å
Ca ×1 at 0.7273 0.2519 0.7585; neighbours 11 O at 2.29–3.09 Å
Ca ×1 at 0.2622 0.7427 0.2809; neighbours 10 O at 2.33–3.08 Å
Ca ×1 at 0.2594 0.7510 0.7466; neighbours 12 O at 2.29–3.11 Å
Ca ×1 at 0.2514 0.2620 0.2623; neighbours 11 O at 2.36–3.12 Å
Ca ×1 at 0.2622 0.2810 0.7645; neighbours 10 O at 2.35–3.03 Å
Ti ×1 at 0.0066 0.0111 0.9814; neighbours 5 O at 1.81–1.96 Å
Ti ×1 at 0.9983 0.0042 0.5195; neighbours 5 O at 1.81–1.99 Å
Ti ×1 at 0.4909 0.9983 0.0119; neighbours 6 O at 1.91–2.05 Å
Mn ×1 at 0.0036 0.5008 0.9950; neighbours 6 O at 1.85–1.98 Å
Mn ×1 at 0.9961 0.4873 0.4899; neighbours 6 O at 1.89–2.31 Å
Mn ×1 at 0.4987 0.0008 0.5106; neighbours 6 O at 1.86–1.96 Å
Mn ×1 at 0.4954 0.5027 0.0005; neighbours 6 O at 1.90–1.94 Å
Mn ×1 at 0.4976 0.4947 0.5012; neighbours 6 O at 1.89–1.94 Å
O ×1 at 0.0607 0.0394 0.7523; neighbours 2 Ti at 1.81–1.85 Å, 3 Ca at 2.38–2.99 Å
O ×1 at 0.0362 0.5276 0.2350; neighbours 2 Mn at 1.85–1.99 Å, 3 Ca at 2.38–3.14 Å, 1 Sr at 2.65 Å
O ×1 at 0.9666 0.4609 0.7399; neighbours 2 Mn at 1.93–1.98 Å, 4 Ca at 2.40–3.11 Å
O ×1 at 0.5405 0.9816 0.2649; neighbours 1 Mn at 1.90 Å, 1 Ti at 1.96 Å, 1 Sr at 2.48 Å, 3 Ca at 2.51–3.05 Å
O ×1 at 0.4559 0.0254 0.7631; neighbours 1 Ti at 1.92 Å, 1 Mn at 1.96 Å, 3 Ca at 2.43–2.67 Å
O ×1 at 0.4720 0.5199 0.2488; neighbours 2 Mn at 1.90–1.94 Å, 3 Ca at 2.33–2.70 Å, 1 Sr at 2.64 Å
O ×1 at 0.5235 0.4759 0.7518; neighbours 2 Mn at 1.92 Å, 4 Ca at 2.29–2.89 Å
O ×1 at 0.7593 0.0407 0.0036; neighbours 2 Ti at 1.89–2.05 Å, 2 Ca at 2.47–2.50 Å, 1 Sr at 2.96 Å
O ×1 at 0.7501 0.9865 0.5719; neighbours 1 Ti at 1.92 Å, 1 Mn at 1.95 Å, 2 Ca at 2.43–2.47 Å, 1 Sr at 3.18 Å
O ×1 at 0.7497 0.4696 0.0217; neighbours 2 Mn at 1.94 Å, 3 Ca at 2.33–2.84 Å, 1 Sr at 2.59 Å
O ×1 at 0.7467 0.5077 0.4718; neighbours 2 Mn at 1.89 Å, 1 Sr at 2.45 Å, 3 Ca at 2.55–2.93 Å
O ×1 at 0.2394 0.9665 0.0709; neighbours 2 Ti at 1.91–1.96 Å, 3 Ca at 2.34–2.96 Å
O ×1 at 0.2564 0.0153 0.4661; neighbours 1 Mn at 1.86 Å, 1 Ti at 1.99 Å, 4 Ca at 2.43–3.03 Å
O ×1 at 0.2493 0.5349 0.9556; neighbours 2 Mn at 1.89 Å, 4 Ca at 2.29–3.12 Å
O ×1 at 0.2463 0.4735 0.5225; neighbours 2 Mn at 1.90 Å, 4 Ca at 2.35–2.75 Å
O ×1 at 0.9677 0.7555 0.9636; neighbours 1 Ti at 1.96 Å, 1 Mn at 1.97 Å, 2 Ca at 2.44–2.76 Å, 1 Sr at 2.68 Å
O ×1 at 0.0120 0.7685 0.4777; neighbours 1 Ti at 1.82 Å, 1 Mn at 2.14 Å, 3 Ca at 2.42–2.88 Å, 1 Sr at 2.68 Å
O ×1 at 0.0446 0.2544 0.0183; neighbours 1 Ti at 1.89 Å, 1 Mn at 1.90 Å, 4 Ca at 2.42–3.09 Å
O ×1 at 0.9726 0.2010 0.3881; neighbours 1 Ti at 1.81 Å, 2 Ca at 2.26–2.36 Å, 1 Mn at 2.31 Å
O ×1 at 0.5274 0.7514 0.9753; neighbours 1 Mn at 1.91 Å, 1 Ti at 1.91 Å, 3 Ca at 2.44–3.08 Å, 1 Sr at 2.62 Å
O ×1 at 0.4804 0.7485 0.5309; neighbours 2 Mn at 1.92–1.94 Å, 3 Ca at 2.35–2.52 Å, 1 Sr at 3.02 Å
O ×1 at 0.4645 0.2540 0.0260; neighbours 1 Mn at 1.91 Å, 1 Ti at 1.95 Å, 4 Ca at 2.42–2.85 Å
O ×1 at 0.5200 0.2467 0.4855; neighbours 2 Mn at 1.88 Å, 4 Ca at 2.37–2.90 Å
Volume 434.6 Å³ per formula unit, formation energy -2583 kcal/mol

---

Li16Ga13V3O32
Space group P1 (No. 1), 64 atoms in the conventional cell
Cell: a = 5.427 Å, b = 6.363 Å, c = 19.890 Å, α = 89.98 °, β = 89.99 °, γ = 89.99 °
Li: neighbours 4 O at 1.93–2.01 Å
V: neighbours 4 O at 1.89–1.91 Å
Ga: neighbours 4 O at 1.83–1.86 Å
O: neighbours 1 to 2 Ga at 1.83–1.86 Å, 2 Li at 1.93–2.01 Å, 0 to 1 V at 1.89–1.91 Å
Volume 686.9 Å³ per formula unit, formation energy -3475 kcal/mol

---

MgHfIr2
Space group Fm-3m (No. 225), 16 atoms in the conventional cell
Cell: a = 6.321 Å
Hf ×4 at 0.5000 0.5000 0.5000; neighbours 8 Ir at 2.74 Å, 6 Mg at 3.16 Å
Mg ×4 at 0.0000 0.0000 0.0000; neighbours 8 Ir at 2.74 Å, 6 Hf at 3.16 Å
Ir ×8 at 0.2500 0.2500 0.2500; neighbours 4 Mg at 2.74 Å, 4 Hf at 2.74 Å, 6 Ir at 3.16 Å
Volume 63.1 Å³ per formula unit, formation energy -76 kcal/mol

---

PuSbTe
Space group P4/nmm (No. 129), 6 atoms in the conventional cell, origin choice 2
Cell: a = 4.268 Å, c = 9.113 Å
Pu ×2 at 0.7500 0.7500 0.7266; neighbours 5 Te at 3.15–3.24 Å, 4 Sb at 3.28 Å, 4 Pu at 4.27 Å
Sb ×2 at 0.7500 0.2500 0.0000; neighbours 4 Sb at 3.02 Å, 4 Pu at 3.28 Å
Te ×2 at 0.7500 0.7500 0.3707; neighbours 5 Pu at 3.15–3.24 Å
Volume 83.0 Å³ per formula unit, formation energy -82 kcal/mol

---

U6Cr4Al43
Space group P6_3/mcm (No. 193), 106 atoms in the conventional cell
Cell: a = 10.854 Å, c = 17.449 Å
U ×12 at 0.4727 0.0000 0.4075; neighbours 15 Al at 3.04–3.43 Å, 1 U at 3.28 Å, 1 Cr at 3.56 Å
Al ×24 at 0.2313 0.3930 0.3362; neighbours 1 Cr at 2.65 Å, 7 Al at 2.67–3.01 Å, 2 U at 3.05–3.28 Å
Al ×12 at 0.8418 0.0000 0.8859; neighbours 2 Cr at 2.63 Å, 9 Al at 2.67–2.97 Å, 1 U at 3.43 Å
Al ×12 at 0.7473 0.0000 0.4705; neighbours 9 Al at 2.70–2.93 Å, 1 Cr at 2.79 Å, 2 U at 3.18–3.20 Å
Al ×12 at 0.4532 0.5943 0.2500; neighbours 7 Al at 2.65–2.79 Å, 1 Cr at 2.66 Å, 2 U at 3.05 Å
Al ×12 at 0.2470 0.4940 0.5000; neighbours 6 Al at 2.70–2.81 Å, 4 U at 3.04–3.30 Å
Al ×8 at 0.3333 0.6667 0.3712; neighbours 9 Al at 2.67–2.79 Å, 3 U at 3.21 Å
Al ×6 at 0.8535 0.0000 0.2500; neighbours 2 Cr at 2.49 Å, 10 Al at 2.75–2.89 Å
Cr ×6 at 0.2640 0.0000 0.2500; neighbours 10 Al at 2.49–2.66 Å, 2 U at 3.56 Å
Cr ×2 at 0.0000 0.0000 0.5000; neighbours 12 Al at 2.63–2.79 Å
Volume 890.1 Å³ per formula unit, formation energy -264 kcal/mol